## Relaxed crystal structure (computed, machine-learned potential, ±0.05 eV per atom)

LiMnH2PO5
Space group Pca2_1 (No. 29), 80 atoms in the conventional cell
Cell: a = 16.514 Å, b = 5.025 Å, c = 10.132 Å
Li ×4; neighbours 4 O at 1.89–1.97 Å
Li ×4; neighbours 4 O at 1.91–1.95 Å
Mn ×4; neighbours 5 O at 2.05–2.63 Å
Mn ×4; neighbours 5 O at 2.05–2.41 Å
P ×4; neighbours 4 O at 1.53 Å
P ×4; neighbours 4 O at 1.53–1.54 Å
H ×4; neighbours 1 O at 0.98 Å
H ×4; neighbours 1 O at 0.98 Å
H ×4; neighbours 1 O at 0.97 Å
H ×4; neighbours 1 O at 0.97 Å
O ×4; neighbours 2 H at 0.97 Å, 1 Li at 1.97 Å, 1 Mn at 2.41 Å
O ×4; neighbours 2 H at 0.97 Å, 1 Li at 1.95 Å, 1 Mn at 2.63 Å
O ×4; neighbours 1 P at 1.54 Å, 1 Li at 1.91 Å, 1 Mn at 2.05 Å
O ×4; neighbours 1 P at 1.53 Å, 1 Li at 1.93 Å, 1 Mn at 2.11 Å
O ×4; neighbours 1 P at 1.54 Å, 1 Mn at 2.05 Å
O ×4; neighbours 1 P at 1.53 Å, 1 Li at 1.91 Å, 1 Mn at 2.08 Å
O ×4; neighbours 1 P at 1.54 Å, 1 Li at 1.89 Å, 1 Mn at 2.08 Å
O ×4; neighbours 1 P at 1.55 Å, 1 Mn at 2.05 Å
O ×4; neighbours 1 P at 1.53 Å, 1 Li at 1.92 Å, 1 Mn at 2.09 Å
O ×4; neighbours 1 P at 1.54 Å, 1 Li at 1.92 Å, 1 Mn at 2.07 Å
Volume 105.1 Å³ per formula unit, formation energy -21.35 eV per formula unit